# Relaxed crystal structures (computed, machine-learned potential, ±3 kJ/mol per atom)

MgMn4In2O10
Space group Cm (No. 8), 34 atoms in the conventional cell
Cell: a = 10.770 Å, b = 3.736 Å, c = 9.983 Å, β = 92.08 °
Mg ×2 at 0.5148 0.0000 0.2449; neighbours 6 O at 2.04–2.38 Å
Mn ×2 at 0.6387 0.5000 0.4466; neighbours 6 O at 1.79–2.15 Å
Mn ×2 at 0.6421 0.5000 0.0578; neighbours 6 O at 1.84–2.28 Å
Mn ×2 at 0.8807 0.0000 0.9377; neighbours 5 O at 1.89–2.01 Å
Mn ×2 at 0.8809 0.0000 0.5657; neighbours 5 O at 2.03–2.24 Å
In ×2 at 0.7048 0.5000 0.7567; neighbours 6 O at 2.08–2.44 Å
In ×2 at 0.7968 0.0000 0.2546; neighbours 6 O at 2.04–2.26 Å
O ×2 at 0.5613 0.5000 0.8925; neighbours 2 Mn at 1.84–2.01 Å, 1 In at 2.09 Å
O ×2 at 0.5667 0.5000 0.6059; neighbours 2 Mn at 1.79–2.03 Å, 1 In at 2.08 Å
O ×2 at 0.7939 0.5000 0.5352; neighbours 3 Mn at 1.86–2.11 Å, 1 In at 2.44 Å
O ×2 at 0.8155 0.5000 0.9524; neighbours 3 Mn at 2.00–2.18 Å, 1 In at 2.25 Å
O ×2 at 0.7196 0.5000 0.2529; neighbours 2 In at 2.04 Å, 2 Mn at 2.09–2.15 Å
O ×2 at 0.7997 0.0000 0.7592; neighbours 2 Mn at 1.96–2.15 Å, 2 In at 2.13 Å
O ×2 at 0.9690 0.0000 0.3655; neighbours 2 Mn at 1.97–2.24 Å, 1 In at 2.12 Å, 2 Mg at 2.29 Å
O ×2 at 0.6466 0.0000 0.4067; neighbours 2 Mn at 1.91 Å, 1 Mg at 2.11 Å, 1 In at 2.26 Å
O ×2 at 0.9403 0.0000 0.1183; neighbours 2 Mn at 1.89–2.28 Å, 1 In at 2.10 Å, 2 Mg at 2.38 Å
O ×2 at 0.6411 0.0000 0.0973; neighbours 2 Mn at 1.91 Å, 1 Mg at 2.04 Å, 1 In at 2.25 Å
Volume 200.7 Å³ per formula unit, formation energy -3194 kJ/mol

MgMn4In2O10
Space group Cm (No. 8), 34 atoms in the conventional cell
Cell: a = 10.385 Å, b = 3.701 Å, c = 10.947 Å, β = 100.12 °
Mg ×2 at 0.4972 0.0000 0.4971; neighbours 6 O at 1.95–2.25 Å
Mn ×2 at 0.1645 0.0000 0.4108; neighbours 5 O at 1.87–2.21 Å
Mn ×2 at 0.1356 0.0000 0.0594; neighbours 6 O at 1.87–2.51 Å
Mn ×2 at 0.3599 0.5000 0.9509; neighbours 6 O at 1.84–2.03 Å
Mn ×2 at 0.3349 0.5000 0.6108; neighbours 5 O at 2.02–2.37 Å
In ×2 at 0.1582 0.0000 0.7786; neighbours 5 O at 2.01–2.22 Å
In ×2 at 0.3355 0.5000 0.2300; neighbours 5 O at 2.01–2.23 Å
O ×2 at 0.0280 0.0000 0.9031; neighbours 2 Mn at 1.87–1.91 Å, 1 In at 2.08 Å
O ×2 at 0.0359 0.0000 0.6144; neighbours 1 In at 2.01 Å, 1 Mn at 2.08 Å, 2 Mg at 2.25 Å
O ×2 at 0.3204 0.0000 0.5349; neighbours 3 Mn at 1.92–2.02 Å, 1 Mg at 1.95 Å
O ×2 at 0.3209 0.0000 0.9402; neighbours 3 Mn at 1.89–2.51 Å, 1 In at 2.22 Å
O ×2 at 0.2350 0.0000 0.2320; neighbours 2 Mn at 1.99–2.21 Å, 2 In at 2.13 Å
O ×2 at 0.2573 0.5000 0.7752; neighbours 2 Mn at 2.03–2.10 Å, 2 In at 2.12 Å
O ×2 at 0.4759 0.5000 0.3819; neighbours 1 Mn at 1.93 Å, 1 In at 2.01 Å, 2 Mg at 2.23 Å
O ×2 at 0.1663 0.5000 0.4338; neighbours 3 Mn at 1.87–2.37 Å, 1 Mg at 2.00 Å
O ×2 at 0.4644 0.5000 0.1053; neighbours 2 Mn at 1.84–1.93 Å, 1 In at 2.07 Å
O ×2 at 0.2106 0.5000 0.0419; neighbours 3 Mn at 1.98–2.03 Å, 1 In at 2.23 Å
Volume 207.1 Å³ per formula unit, formation energy -3238 kJ/mol

NaMg3InMo5O20
Space group P1 (No. 1), 60 atoms in the conventional cell
Cell: a = 6.972 Å, b = 7.032 Å, c = 17.880 Å, α = 87.21 °, β = 87.63 °, γ = 78.82 °
Na ×1 at 0.3759 0.1680 0.2052; neighbours 5 O at 2.27–2.90 Å
Na ×1 at 0.6302 0.8345 0.7830; neighbours 5 O at 2.26–2.83 Å
Mg ×1 at 0.3231 0.4242 0.3865; neighbours 6 O at 2.04–2.14 Å
Mg ×1 at 0.6727 0.5770 0.6139; neighbours 6 O at 2.01–2.14 Å
Mg ×1 at 0.3037 0.6750 0.0084; neighbours 6 O at 2.04–2.14 Å
Mg ×1 at 0.2856 0.9203 0.6309; neighbours 6 O at 2.07–2.13 Å
Mg ×1 at 0.7445 0.7990 0.2321; neighbours 6 O at 2.02–2.17 Å
Mg ×1 at 0.2562 0.1985 0.7641; neighbours 6 O at 2.05–2.14 Å
In ×1 at 0.6822 0.3320 0.9904; neighbours 6 O at 2.08–2.15 Å
In ×1 at 0.7229 0.0755 0.3747; neighbours 6 O at 2.10–2.15 Å
Mo ×1 at 0.2540 0.9537 0.4170; neighbours 4 O at 1.73–1.82 Å
Mo ×1 at 0.7559 0.0394 0.5882; neighbours 4 O at 1.73–1.80 Å
Mo ×1 at 0.7709 0.5607 0.4068; neighbours 4 O at 1.72–1.81 Å
Mo ×1 at 0.2294 0.4397 0.5929; neighbours 4 O at 1.74–1.80 Å
Mo ×1 at 0.7629 0.8120 0.0261; neighbours 4 O at 1.73–1.81 Å
Mo ×1 at 0.2294 0.1888 0.9740; neighbours 4 O at 1.73–1.82 Å
Mo ×1 at 0.8195 0.2768 0.1910; neighbours 4 O at 1.71–1.84 Å
Mo ×1 at 0.1817 0.7227 0.8096; neighbours 4 O at 1.73–1.84 Å
Mo ×1 at 0.2786 0.6752 0.2157; neighbours 4 O at 1.74–1.79 Å
Mo ×1 at 0.7223 0.3255 0.7821; neighbours 4 O at 1.73–1.77 Å
O ×1 at 0.6767 0.2985 0.1107; neighbours 1 Mo at 1.76 Å, 1 In at 2.15 Å, 1 Na at 2.90 Å
O ×1 at 0.3055 0.7022 0.8941; neighbours 1 Mo at 1.76 Å, 1 Mg at 2.04 Å
O ×1 at 0.7041 0.6171 0.4980; neighbours 1 Mo at 1.72 Å, 1 Mg at 2.09 Å
O ×1 at 0.2966 0.3852 0.5003; neighbours 1 Mo at 1.74 Å, 1 Mg at 2.04 Å
O ×1 at 0.3367 0.7117 0.3949; neighbours 1 Mo at 1.75 Å, 1 Mg at 2.06 Å
O ×1 at 0.6749 0.2842 0.6067; neighbours 1 Mo at 1.75 Å, 1 Mg at 2.07 Å
O ×1 at 0.0629 0.1994 0.1689; neighbours 1 Mo at 1.71 Å, 1 Na at 2.27 Å
O ×1 at 0.9344 0.8007 0.8273; neighbours 1 Mo at 1.73 Å, 1 Na at 2.26 Å
O ×1 at 0.4416 0.8344 0.2327; neighbours 1 Mo at 1.79 Å, 1 Mg at 2.08 Å, 1 Na at 2.33 Å
O ×1 at 0.5600 0.1664 0.7678; neighbours 1 Mo at 1.77 Å, 1 Mg at 2.09 Å, 1 Na at 2.29 Å
O ×1 at 0.0174 0.4619 0.3983; neighbours 1 Mo at 1.73 Å, 1 Mg at 2.10 Å
O ×1 at 0.9805 0.5364 0.6010; neighbours 1 Mo at 1.74 Å, 1 Mg at 2.11 Å
O ×1 at 0.7367 0.8611 0.1208; neighbours 1 Mo at 1.74 Å, 1 Mg at 2.02 Å
O ×1 at 0.2511 0.1514 0.8788; neighbours 1 Mo at 1.73 Å, 1 Mg at 2.06 Å
O ×1 at 0.7206 0.1028 0.2546; neighbours 1 Mo at 1.84 Å, 1 In at 2.15 Å, 1 Mg at 2.17 Å, 1 Na at 2.54 Å
O ×1 at 0.2843 0.8949 0.7469; neighbours 1 Mo at 1.84 Å, 2 Mg at 2.07–2.14 Å, 1 Na at 2.47 Å
O ×1 at 0.6966 0.0329 0.9728; neighbours 1 Mo at 1.77 Å, 1 In at 2.12 Å
O ×1 at 0.2994 0.9663 0.0227; neighbours 1 Mo at 1.75 Å, 1 Mg at 2.07 Å
O ×1 at 0.0056 0.7109 0.0082; neighbours 1 Mo at 1.73 Å, 1 Mg at 2.04 Å
O ×1 at 0.9855 0.2881 0.9983; neighbours 1 Mo at 1.75 Å, 1 In at 2.09 Å
O ×1 at 0.3010 0.6165 0.1218; neighbours 1 Mo at 1.74 Å, 1 Mg at 2.05 Å
O ×1 at 0.7015 0.3962 0.8761; neighbours 1 Mo at 1.77 Å, 1 In at 2.08 Å
O ×1 at 0.0378 0.7886 0.2358; neighbours 1 Mo at 1.74 Å, 1 Mg at 2.04 Å
O ×1 at 0.9607 0.2106 0.7623; neighbours 1 Mo at 1.73 Å, 1 Mg at 2.05 Å
O ×1 at 0.3317 0.4545 0.2718; neighbours 1 Mo at 1.79 Å, 1 Mg at 2.05 Å, 1 Na at 2.35 Å
O ×1 at 0.6695 0.5427 0.7262; neighbours 1 Mo at 1.77 Å, 1 Mg at 2.01 Å, 1 Na at 2.30 Å
O ×1 at 0.7896 0.5024 0.2317; neighbours 1 Mo at 1.75 Å, 1 Mg at 2.05 Å
O ×1 at 0.2181 0.4937 0.7699; neighbours 1 Mo at 1.76 Å, 1 Mg at 2.05 Å
O ×1 at 0.7297 0.7819 0.3491; neighbours 1 Mo at 1.81 Å, 1 Mg at 2.09 Å, 1 In at 2.13 Å
O ×1 at 0.2742 0.2157 0.6478; neighbours 1 Mo at 1.80 Å, 2 Mg at 2.08–2.10 Å
O ×1 at 0.4103 0.1161 0.3787; neighbours 1 Mo at 1.82 Å, 1 In at 2.14 Å, 1 Mg at 2.14 Å
O ×1 at 0.5961 0.8835 0.6260; neighbours 1 Mo at 1.80 Å, 2 Mg at 2.13 Å, 1 Na at 2.83 Å
O ×1 at 0.2478 0.9650 0.5133; neighbours 1 Mo at 1.73 Å, 1 Mg at 2.13 Å
O ×1 at 0.7642 0.0187 0.4897; neighbours 1 Mo at 1.77 Å, 1 In at 2.10 Å
O ×1 at 0.6353 0.3797 0.3828; neighbours 1 Mo at 1.80 Å, 1 In at 2.12 Å, 1 Mg at 2.14 Å
O ×1 at 0.3622 0.6221 0.6164; neighbours 1 Mo at 1.80 Å, 2 Mg at 2.09–2.13 Å
O ×1 at 0.0281 0.0437 0.3752; neighbours 1 Mo at 1.76 Å, 1 In at 2.10 Å
O ×1 at 0.9842 0.9576 0.6256; neighbours 1 Mo at 1.73 Å, 1 Mg at 2.07 Å
O ×1 at 0.6132 0.6387 0.0054; neighbours 1 Mo at 1.81 Å, 1 Mg at 2.12 Å, 1 In at 2.14 Å
O ×1 at 0.3719 0.3670 0.9979; neighbours 1 Mo at 1.82 Å, 1 In at 2.13 Å, 1 Mg at 2.14 Å
Volume 429.3 Å³ per formula unit, formation energy -6582 kJ/mol